Crystal structures (calculated, machine-learned potential, ±0.03 eV per atom)

### MgW2Ge2O8
Space group P1 (No. 1), 13 atoms in the conventional cell
Cell: a = 4.898 Å, b = 4.997 Å, c = 6.950 Å, α = 93.55 °, β = 91.21 °, γ = 94.45 °
Mg ×1; neighbours 4 O at 1.98–2.08 Å
Ge ×1; neighbours 3 O at 1.84–2.02 Å
Ge ×1; neighbours 3 O at 1.82–1.98 Å
W ×1; neighbours 6 O at 1.77–2.09 Å, 1 W at 2.64 Å
W ×1; neighbours 6 O at 1.75–2.09 Å, 1 W at 2.64 Å
O ×1; neighbours 2 W at 1.99 Å, 1 Ge at 2.02 Å
O ×1; neighbours 1 Ge at 1.98 Å, 2 W at 2.01–2.06 Å
O ×1; neighbours 1 W at 1.77 Å, 1 Mg at 2.06 Å
O ×1; neighbours 1 Ge at 1.84 Å, 1 Mg at 1.98 Å, 1 W at 2.09 Å
O ×1; neighbours 1 Ge at 1.82 Å, 1 Mg at 2.08 Å, 1 W at 2.09 Å
O ×1; neighbours 1 W at 1.75 Å, 1 Mg at 2.06 Å
O ×1; neighbours 1 Ge at 2.02 Å, 2 W at 2.02–2.05 Å
O ×1; neighbours 1 Ge at 1.90 Å, 2 W at 2.02–2.03 Å
Volume 169.2 Å³ per formula unit, formation energy -24.75 eV per formula unit

---

### MgW2Ge2O8
Space group P1 (No. 1), 13 atoms in the conventional cell
Cell: a = 4.968 Å, b = 5.237 Å, c = 6.879 Å, α = 79.87 °, β = 82.45 °, γ = 84.75 °
Mg ×1; neighbours 4 O at 1.93–2.15 Å
Ge ×1; neighbours 3 O at 1.90–2.04 Å, 1 Ge at 2.83 Å
Ge ×1; neighbours 3 O at 1.84–1.89 Å, 1 Ge at 2.83 Å
W ×1; neighbours 6 O at 1.76–2.19 Å
W ×1; neighbours 6 O at 1.86–2.15 Å
O ×1; neighbours 1 Ge at 1.90 Å, 2 W at 2.02–2.17 Å
O ×1; neighbours 2 W at 1.91–2.07 Å, 1 Mg at 1.93 Å
O ×1; neighbours 1 W at 1.81 Å, 1 Ge at 1.89 Å
O ×1; neighbours 2 Ge at 1.88–2.04 Å, 1 W at 2.10 Å
O ×1; neighbours 1 W at 1.76 Å, 1 Mg at 1.96 Å
O ×1; neighbours 1 Ge at 1.84 Å, 1 W at 1.86 Å
O ×1; neighbours 1 Ge at 1.96 Å, 2 W at 2.15–2.19 Å, 1 Mg at 2.15 Å
O ×1; neighbours 2 W at 1.91–2.06 Å, 1 Mg at 1.97 Å
Volume 174.2 Å³ per formula unit, formation energy -23.96 eV per formula unit